Crystal structures (computed, machine-learned potential, ±0.03 eV per atom)

### K2Mo9S11
Space group R-3c (No. 167), 132 atoms in the conventional cell
Cell: a = 9.210 Å, c = 35.977 Å
K ×12 at 0.3333 0.6667 0.6135
Mo ×36 at 0.3441 0.5075 0.4792
Mo ×18 at 0.3333 0.8350 0.4167
S ×18 at 0.3333 0.3577 0.4167
S ×36 at 0.9864 0.6277 0.6410
S ×12 at 0.3333 0.6667 0.5304
Volume 440.5 Å³ per formula unit, formation energy -18.84 eV per formula unit

---

### KMo12S14
Space group P-31c (No. 163), 54 atoms in the conventional cell
Cell: a = 9.032 Å, c = 16.373 Å
K ×2 at 0.6667 0.3333 0.7500
Mo ×12 at 0.6687 0.5065 0.3150
Mo ×12 at 0.6534 0.1569 0.4564
S ×12 at 0.3394 0.3550 0.8203
S ×12 at 0.9621 0.3048 0.4415
S ×4 at 0.6667 0.3333 0.5675
Volume 578.3 Å³ per formula unit, formation energy -18.93 eV per formula unit

---

### KMo6S7
Space group Pc (No. 7), 112 atoms in the conventional cell
Cell: a = 10.319 Å, b = 15.959 Å, c = 13.234 Å, β = 94.07 °
K ×2 at 0.5893 0.1504 0.7511
K ×2 at 0.4664 0.5077 0.2279
K ×2 at 0.0664 0.6992 0.7233
K ×2 at 0.0379 0.0088 0.7378
Mo ×2 at 0.7218 0.2103 0.3120
Mo ×2 at 0.7251 0.1879 0.0000
Mo ×2 at 0.6365 0.2925 0.4761
Mo ×2 at 0.6170 0.0968 0.1790
Mo ×2 at 0.5541 0.2590 0.1549
Mo ×2 at 0.6022 0.0210 0.5121
Mo ×2 at 0.4075 0.0712 0.9922
Mo ×2 at 0.4401 0.2331 0.3389
Mo ×2 at 0.4614 0.0577 0.3369
Mo ×2 at 0.3712 0.3250 0.9184
Mo ×2 at 0.3873 0.2577 0.5680
Mo ×2 at 0.3629 0.1416 0.1699
Mo ×2 at 0.1122 0.3607 0.8357
Mo ×2 at 0.1420 0.7647 0.9581
Mo ×2 at 0.2293 0.2439 0.9984
Mo ×2 at 0.0059 0.5422 0.1871
Mo ×2 at 0.0777 0.2666 0.6635
Mo ×2 at 0.0639 0.4868 0.9892
Mo ×2 at 0.8466 0.5701 0.0110
Mo ×2 at 0.9072 0.2650 0.8853
Mo ×2 at 0.8477 0.5650 0.3464
Mo ×2 at 0.8854 0.2647 0.4995
Mo ×2 at 0.7597 0.6226 0.5186
Mo ×2 at 0.8146 0.3281 0.6933
S ×2 at 0.7936 0.2623 0.1476
S ×2 at 0.9518 0.1799 0.3662
S ×2 at 0.7884 0.0544 0.0818
S ×2 at 0.6007 0.3426 0.3092
S ×2 at 0.7007 0.0587 0.3477
S ×2 at 0.5315 0.3857 0.0500
S ×2 at 0.5213 0.1616 0.4932
S ×2 at 0.4989 0.2049 0.9810
S ×2 at 0.3097 0.3322 0.4265
S ×2 at 0.4527 0.9930 0.1487
S ×2 at 0.3297 0.2899 0.1723
S ×2 at 0.3254 0.9337 0.3281
S ×2 at 0.3067 0.6815 0.2323
S ×2 at 0.2656 0.4615 0.9034
S ×2 at 0.1891 0.0942 0.0512
S ×2 at 0.2559 0.1333 0.3322
S ×2 at 0.1905 0.4729 0.1470
S ×2 at 0.1081 0.2084 0.8364
S ×2 at 0.9786 0.4451 0.3347
S ×2 at 0.2170 0.8447 0.0946
S ×2 at 0.0439 0.6625 0.5072
S ×2 at 0.0645 0.3622 0.5296
S ×2 at 0.8448 0.8761 0.3787
S ×2 at 0.7769 0.5136 0.1664
S ×2 at 0.8764 0.1867 0.6457
S ×2 at 0.6703 0.4986 0.4267
S ×2 at 0.5776 0.3282 0.6393
S ×2 at 0.6887 0.6894 0.3631
Volume 271.7 Å³ per formula unit, formation energy -7.00 eV per formula unit

---

### K2Mo15Se19
Space group C2/c (No. 15), 144 atoms in the conventional cell
Cell: a = 16.889 Å, b = 9.638 Å, c = 20.109 Å, β = 106.13 °
K ×8 at 0.6394 0.7476 0.1633
Mo ×8 at 0.6569 0.6549 0.4410
Mo ×8 at 0.7207 0.9062 0.4423
Mo ×8 at 0.3150 0.1866 0.4404
Mo ×8 at 0.4579 0.6798 0.8680
Mo ×8 at 0.5445 0.9079 0.8677
Mo ×8 at 0.6144 0.6626 0.8679
Mo ×4 at 0.5000 0.5898 0.7500
Mo ×8 at 0.4209 0.8298 0.7499
Se ×8 at 0.5715 0.8740 0.4518
Se ×8 at 0.3771 0.4326 0.4508
Se ×8 at 0.2531 0.9425 0.4498
Se ×8 at 0.5225 0.4418 0.8577
Se ×8 at 0.3895 0.9246 0.8572
Se ×8 at 0.6946 0.8852 0.8573
Se ×4 at 0.5000 0.0594 0.7500
Se ×8 at 0.6530 0.5951 0.7499
Se ×8 at 0.6964 0.7463 0.3371
Se ×8 at 0.5736 0.7501 0.9725
Volume 786.1 Å³ per formula unit, formation energy -24.06 eV per formula unit

* * *

Crystal structure

### K3Na3N2O8
Space group Pbcn (No. 60), 64 atoms in the conventional cell
Cell: a = 7.231 Å, b = 15.938 Å, c = 6.950 Å
K ×8 at 0.2087 0.8674 0.5861; neighbours 9 O at 2.57–3.17 Å
K ×4 at 0.5000 0.0099 0.7500; neighbours 10 O at 2.74–3.28 Å
Na ×4 at 0.5000 0.7922 0.2500; neighbours 6 O at 2.29–2.40 Å
Na ×4 at 0.5000 0.5301 0.7500; neighbours 6 O at 2.29–2.42 Å
Na ×4 at 0.0000 0.7578 0.2500; neighbours 6 O at 2.44–2.51 Å
N ×8 at 0.2403 0.1300 0.5179; neighbours 4 O at 1.37 Å
O ×8 at 0.5780 0.1346 0.0404; neighbours 1 N at 1.38 Å, 2 Na at 2.40–2.51 Å, 4 K at 2.69–3.02 Å
O ×8 at 0.6445 0.3017 0.5508; neighbours 1 N at 1.37 Å, 2 Na at 2.29–2.44 Å, 3 K at 2.77–3.05 Å
O ×8 at 0.7685 0.8693 0.2832; neighbours 1 N at 1.38 Å, 3 Na at 2.31–2.45 Å, 2 K at 2.57–2.74 Å
O ×8 at 0.1632 0.0562 0.4514; neighbours 1 N at 1.38 Å, 2 Na at 2.29–2.42 Å, 5 K at 2.83–3.28 Å
Volume 200.2 Å³ per formula unit, formation energy -19.48 eV per formula unit